## LiQGe2 in Pnma (No. 62): Q = La, Ce, Pr, Nd, Sm, Eu and Yb (computed, ±1.2 kcal/mol per atom)

| compound | a (Å) | b (Å) | c (Å) | volume per formula unit (Å³) | Q–Ge distance (Å) | energy of formation (kcal/mol) |
| --- | --- | --- | --- | --- | --- | --- |
| LiLaGe2 | 7.862 | 3.987 | 10.796 | 84.6 | 3.13 | -70 |
| LiCeGe2 | 7.816 | 3.953 | 10.642 | 82.2 | 3.09 | -69 |
| LiPrGe2 | 7.799 | 3.936 | 10.583 | 81.2 | 3.07 | -69 |
| LiNdGe2 | 7.794 | 3.917 | 10.533 | 80.4 | 3.05 | -69 |
| LiSmGe2 | 7.786 | 3.890 | 10.437 | 79.0 | 3.03 | -67 |
| LiEuGe2 | 7.997 | 3.958 | 10.914 | 86.3 | 3.15 | -55 |
| LiYbGe2 | 7.879 | 3.869 | 10.459 | 79.7 | 3.02 | -52 |